## Relaxed crystal structure (computed, machine-learned potential, ±3 kJ/mol per atom)

BaW6O19
Space group P1 (No. 1), 26 atoms in the conventional cell
Cell: a = 7.270 Å, b = 7.321 Å, c = 7.530 Å, α = 88.93 °, β = 89.88 °, γ = 60.36 °
Ba ×1; neighbours 11 O at 2.66–3.57 Å
W ×1; neighbours 6 O at 1.84–2.01 Å
W ×1; neighbours 7 O at 1.83–2.10 Å
W ×1; neighbours 6 O at 1.83–2.02 Å
W ×1; neighbours 6 O at 1.84–2.05 Å
W ×1; neighbours 6 O at 1.79–2.12 Å
W ×1; neighbours 6 O at 1.86–2.01 Å
O ×1; neighbours 2 W at 1.89–1.92 Å
O ×1; neighbours 2 W at 1.90–1.94 Å
O ×1; neighbours 2 W at 1.89 Å
O ×1; neighbours 2 W at 1.86–1.91 Å
O ×1; neighbours 2 W at 1.86–2.02 Å, 1 Ba at 3.19 Å
O ×1; neighbours 2 W at 1.85–2.01 Å, 1 Ba at 3.18 Å
O ×1; neighbours 2 W at 1.84–2.05 Å, 1 Ba at 2.74 Å
O ×1; neighbours 2 W at 1.83–2.10 Å, 1 Ba at 2.74 Å
O ×1; neighbours 2 W at 1.83–1.98 Å
O ×1; neighbours 2 W at 1.84–2.02 Å, 1 Ba at 3.51 Å
O ×1; neighbours 2 W at 1.84–1.97 Å
O ×1; neighbours 2 W at 1.83–1.98 Å
O ×1; neighbours 1 O at 1.45 Å, 1 W at 1.98 Å, 1 Ba at 2.66 Å
O ×1; neighbours 2 W at 1.85–2.01 Å, 1 Ba at 3.18 Å
O ×1; neighbours 2 W at 1.84–1.98 Å, 1 Ba at 3.34 Å
O ×1; neighbours 1 O at 1.45 Å, 2 W at 2.01–2.12 Å, 1 Ba at 3.57 Å
O ×1; neighbours 2 W at 1.79–1.96 Å
O ×1; neighbours 2 W at 1.90–1.97 Å, 1 Ba at 2.78 Å
O ×1; neighbours 2 W at 1.93 Å, 1 Ba at 2.82 Å
Volume 348.3 Å³ per formula unit, formation energy -5456 kJ/mol

* * *

## Relaxed crystal structures (±5 kJ/mol per atom)

CaMgCd2
Space group F-43m (No. 216), 16 atoms in the conventional cell
Cell: a = 7.173 Å
Ca ×4 at 0.5000 0.0000 0.0000
Mg ×4 at 0.2500 0.7500 0.2500
Cd ×4 at 0.5000 0.5000 0.0000
Cd ×4 at 0.2500 0.7500 0.7500
Volume 92.3 Å³ per formula unit, formation energy -60 kJ/mol
Same arrangement of atoms: Li2AgAl, LiYCd2, AuRe2Se

OsCl4O
Space group P2_1/c (No. 14), 24 atoms in the conventional cell
Cell: a = 9.177 Å, b = 5.547 Å, c = 11.811 Å, β = 109.28 °
Os ×4 at 0.7302 0.6102 0.9674
Cl ×4 at 0.7700 0.3164 0.1066
Cl ×4 at 0.1999 0.2510 0.1861
Cl ×4 at 0.0390 0.2538 0.4153
Cl ×4 at 0.6031 0.3213 0.8370
O ×4 at 0.4009 0.2962 0.5155
Volume 141.9 Å³ per formula unit, formation energy -308 kJ/mol

CsU2As2O18
Space group P2_1/c (No. 14), 92 atoms in the conventional cell
Cell: a = 14.307 Å, b = 7.139 Å, c = 21.410 Å, β = 130.55 °
Cs ×4 at 0.6850 0.8042 0.2174
U ×4 at 0.5582 0.7566 0.4402
U ×4 at 0.0664 0.7493 0.4452
As ×4 at 0.8659 0.7515 0.4929
As ×4 at 0.3779 0.7503 0.5020
O ×4 at 0.1579 0.7482 0.5546
O ×4 at 0.6590 0.7666 0.5504
O ×4 at 0.9623 0.7479 0.3345
O ×4 at 0.4516 0.7398 0.3306
O ×4 at 0.9288 0.5607 0.5536
O ×4 at 0.4414 0.5569 0.5595
O ×4 at 0.3881 0.7542 0.4289
O ×4 at 0.8937 0.7480 0.4276
O ×4 at 0.2270 0.7568 0.4564
O ×4 at 0.7149 0.7589 0.4387
O ×4 at 0.9339 0.9432 0.5532
O ×4 at 0.4517 0.9277 0.5689
O ×4 at 0.3794 0.5121 0.6987
O ×4 at 0.9171 0.4802 0.7138
O ×4 at 0.4317 0.6370 0.6947
O ×4 at 0.8206 0.1272 0.7642
O ×4 at 0.1747 0.7729 0.7056
O ×4 at 0.9840 0.9285 0.7245
Volume 415.4 Å³ per formula unit, formation energy -3790 kJ/mol

Na7Li3V10O30
Space group P1 (No. 1), 100 atoms in the conventional cell
Cell: a = 7.823 Å, b = 10.803 Å, c = 16.098 Å, α = 93.73 °, β = 103.22 °, γ = 101.85 °
Na: neighbours 6 to 7 O at 2.26–3.04 Å
Li: neighbours 6 O at 2.07–2.32 Å
V: neighbours 4 O at 1.63–1.81 Å
O: neighbours 1 to 2 V at 1.63–1.81 Å, 0 to 2 Li at 2.07–2.32 Å, 1 to 2 Na at 2.26–3.04 Å
Volume 643.6 Å³ per formula unit, formation energy -11635 kJ/mol